# Crystal structures (calculated, ±0.05 eV per atom)

MgPrRh
Space group Pnma (No. 62), 12 atoms in the conventional cell
Cell: a = 7.170 Å, b = 4.123 Å, c = 8.706 Å
Pr ×4 at 0.0332 0.2500 0.3208; neighbours 5 Rh at 2.94–3.13 Å, 6 Mg at 3.32–3.51 Å, 6 Pr at 3.77–4.12 Å
Mg ×4 at 0.1353 0.2500 0.9437; neighbours 4 Rh at 2.75–2.84 Å, 2 Mg at 3.00 Å, 6 Pr at 3.32–3.51 Å
Rh ×4 at 0.2469 0.7500 0.1319; neighbours 4 Mg at 2.75–2.84 Å, 5 Pr at 2.94–3.13 Å
Volume 64.3 Å³ per formula unit, formation energy -1.74 eV per formula unit

MgPr4Rh
Space group F-43m (No. 216), 96 atoms in the conventional cell
Cell: a = 14.014 Å
Pr ×16 at 0.0966 0.0966 0.0966; neighbours 3 Rh at 2.89 Å, 3 Mg at 3.57 Å, 9 Pr at 3.60–3.83 Å
Pr ×24 at 0.9385 0.2500 0.2500; neighbours 2 Rh at 2.87 Å, 2 Mg at 3.62 Å, 10 Pr at 3.72–3.76 Å
Pr ×24 at 0.3138 0.5000 0.5000; neighbours 2 Mg at 3.40 Å, 2 Rh at 3.59 Å, 10 Pr at 3.60–3.72 Å
Mg ×16 at 0.3288 0.3288 0.3288; neighbours 3 Mg at 3.12 Å, 9 Pr at 3.40–3.62 Å
Rh ×16 at 0.8911 0.8911 0.8911; neighbours 9 Pr at 2.87–3.59 Å
Volume 172.0 Å³ per formula unit, formation energy -2.02 eV per formula unit
Same arrangement of atoms: Ce4PtCd, MgPr4Co, Dy4IrIn, MgLa4Ir

Mg4Pr23Ru7
Space group P6_3mc (No. 186), 68 atoms in the conventional cell
Cell: a = 9.922 Å, c = 22.327 Å
Pr ×6 at 0.1277 0.8723 0.3638; neighbours 4 Ru at 2.89–3.58 Å, 1 Mg at 3.40 Å, 10 Pr at 3.49–3.80 Å
Pr ×6 at 0.2069 0.7931 0.2181; neighbours 3 Ru at 2.89–2.93 Å, 9 Pr at 3.53–3.83 Å, 3 Mg at 3.58–3.62 Å
Pr ×6 at 0.2078 0.7922 0.0507; neighbours 2 Ru at 2.73–2.79 Å, 2 Mg at 3.64 Å, 10 Pr at 3.71–3.76 Å
Pr ×6 at 0.2087 0.7913 0.5071; neighbours 1 Mg at 3.39 Å, 11 Pr at 3.49–4.04 Å, 2 Ru at 3.55 Å
Pr ×6 at 0.5411 0.4589 0.4146; neighbours 3 Ru at 2.88–2.96 Å, 11 Pr at 3.69–3.82 Å
Pr ×6 at 0.5408 0.4592 0.1437; neighbours 2 Ru at 3.40–3.58 Å, 2 Mg at 3.40 Å, 10 Pr at 3.53–3.75 Å
Pr ×2 at 0.3333 0.6667 0.3536; neighbours 3 Ru at 2.96 Å, 12 Pr at 3.54–4.04 Å
Pr ×2 at 0.0000 0.0000 0.4987; neighbours 3 Ru at 2.87 Å, 3 Mg at 3.57 Å, 9 Pr at 3.59–3.76 Å
Pr ×6 at 0.7921 0.2079 0.2804; neighbours 3 Ru at 2.79–3.67 Å, 10 Pr at 3.63–3.83 Å, 2 Mg at 3.65–3.66 Å
Mg ×6 at 0.8947 0.1053 0.1366; neighbours 3 Mg at 3.07–3.13 Å, 9 Pr at 3.39–3.66 Å
Mg ×2 at 0.0000 0.0000 0.2478; neighbours 3 Mg at 3.07 Å, 9 Pr at 3.40–3.65 Å
Ru ×6 at 0.4838 0.5162 0.2894; neighbours 9 Pr at 2.79–3.58 Å
Ru ×6 at 0.8532 0.1468 0.4377; neighbours 9 Pr at 2.73–3.67 Å
Ru ×2 at 0.3333 0.6667 0.1300; neighbours 9 Pr at 2.79–3.58 Å
Volume 951.9 Å³ per formula unit, formation energy -6.70 eV per formula unit
Same arrangement of atoms: Nd23Ni7Cd4, Pr23Ru7Cd4, Pr23Pt7Cd4, Mg4Pr23Ni7

MgPr2S4
Space group P2_1/c (No. 14), 28 atoms in the conventional cell
Cell: a = 7.108 Å, b = 8.506 Å, c = 11.903 Å, β = 111.94 °
Pr ×4 at 0.0155 0.9930 0.6903; neighbours 8 S at 2.81–3.84 Å
Pr ×4 at 0.7314 0.8716 0.9506; neighbours 7 S at 2.78–3.39 Å
Mg ×4 at 0.3856 0.7866 0.5874; neighbours 4 S at 2.35–2.46 Å
S ×4 at 0.1229 0.8548 0.1354; neighbours 1 Mg at 2.46 Å, 4 Pr at 2.83–3.18 Å
S ×4 at 0.7359 0.7702 0.7181; neighbours 1 Mg at 2.40 Å, 4 Pr at 2.85–3.39 Å
S ×4 at 0.2602 0.0451 0.5490; neighbours 1 Mg at 2.35 Å, 3 Pr at 2.78–2.87 Å
S ×4 at 0.3138 0.8650 0.9028; neighbours 1 Mg at 2.43 Å, 4 Pr at 2.81–3.84 Å
Volume 166.9 Å³ per formula unit, formation energy -14.86 eV per formula unit

MgPrS3
Space group P-1 (No. 2), 10 atoms in the conventional cell
Cell: a = 4.850 Å, b = 6.816 Å, c = 7.178 Å, α = 103.52 °, β = 101.64 °, γ = 94.12 °
Pr ×2 at 0.6785 0.8497 0.8223; neighbours 8 S at 2.84–3.09 Å
Mg ×2 at 0.9466 0.6301 0.2353; neighbours 5 S at 2.40–2.71 Å
S ×2 at 0.8271 0.9695 0.2585; neighbours 1 Mg at 2.40 Å, 3 Pr at 2.84–2.97 Å
S ×2 at 0.2322 0.6977 0.0000; neighbours 2 Mg at 2.44–2.49 Å, 3 Pr at 2.97–3.09 Å
S ×2 at 0.2917 0.5214 0.5081; neighbours 1 S at 2.08 Å, 2 Mg at 2.59–2.71 Å, 2 Pr at 2.99–3.07 Å
Volume 112.1 Å³ per formula unit, formation energy -8.24 eV per formula unit

MgPr2S4
Space group Fd-3m (No. 227), 56 atoms in the conventional cell, origin choice 2
Cell: a = 11.387 Å
Pr ×16 at 0.7500 0.0000 0.2500; neighbours 6 S at 2.82 Å
Mg ×8 at 0.3750 0.8750 0.3750; neighbours 4 S at 2.51 Å
S ×32 at 0.7522 0.7522 0.2522; neighbours 1 Mg at 2.51 Å, 3 Pr at 2.82 Å
Volume 184.6 Å³ per formula unit, formation energy -14.69 eV per formula unit
Same arrangement of atoms: CdY2S4, MnAl2S4, LiV2O4, MgNd2Se4

MgPr2S4
Space group Pca2_1 (No. 29), 56 atoms in the conventional cell
Cell: a = 12.930 Å, b = 7.766 Å, c = 12.850 Å
Pr ×4 at 0.6101 0.3832 0.6843; neighbours 6 S at 2.74–2.83 Å
Pr ×4 at 0.6266 0.8823 0.3258; neighbours 6 S at 2.74–2.82 Å
Pr ×4 at 0.6347 0.1247 0.9940; neighbours 7 S at 2.79–3.07 Å
Pr ×4 at 0.6367 0.6247 0.9935; neighbours 7 S at 2.78–3.10 Å
Mg ×4 at 0.6076 0.8773 0.6926; neighbours 6 S at 2.51–2.81 Å
Mg ×4 at 0.6241 0.3746 0.3203; neighbours 6 S at 2.51–2.75 Å
S ×4 at 0.5118 0.3814 0.8796; neighbours 1 Mg at 2.69 Å, 4 Pr at 2.81–2.94 Å
S ×4 at 0.5291 0.8805 0.1291; neighbours 1 Mg at 2.71 Å, 4 Pr at 2.82–2.99 Å
S ×4 at 0.5225 0.8666 0.8682; neighbours 2 Mg at 2.51–2.74 Å, 3 Pr at 2.80–2.96 Å
S ×4 at 0.5438 0.3680 0.1403; neighbours 2 Mg at 2.54–2.81 Å, 3 Pr at 2.83–3.00 Å
S ×4 at 0.7097 0.3734 0.4954; neighbours 1 Mg at 2.51 Å, 3 Pr at 2.75–2.79 Å
S ×4 at 0.7093 0.8755 0.5247; neighbours 1 Mg at 2.53 Å, 3 Pr at 2.77–2.82 Å
S ×4 at 0.7353 0.6268 0.7738; neighbours 2 Mg at 2.74–2.76 Å, 3 Pr at 2.74–3.10 Å
S ×4 at 0.7302 0.1283 0.7755; neighbours 2 Mg at 2.73 Å, 3 Pr at 2.74–3.07 Å
Volume 161.3 Å³ per formula unit, formation energy -15.12 eV per formula unit

MgPrS3
Space group P-1 (No. 2), 10 atoms in the conventional cell
Cell: a = 5.214 Å, b = 7.063 Å, c = 7.384 Å, α = 62.59 °, β = 74.01 °, γ = 69.70 °
Pr ×2 at 0.8811 0.3869 0.3324; neighbours 7 S at 2.80–3.05 Å
Mg ×2 at 0.6720 0.1359 0.0364; neighbours 5 S at 2.44–2.74 Å
S ×2 at 0.3173 0.5544 0.2989; neighbours 1 Mg at 2.44 Å, 3 Pr at 2.80–2.81 Å
S ×2 at 0.1601 0.1990 0.0390; neighbours 3 Mg at 2.49–2.74 Å, 2 Pr at 2.85–2.94 Å
S ×2 at 0.3042 0.9982 0.5873; neighbours 1 S at 2.09 Å, 1 Mg at 2.51 Å, 2 Pr at 2.95–3.05 Å
Volume 112.1 Å³ per formula unit, formation energy -9.21 eV per formula unit